Relaxed crystal structures (calculated, ±1.2 kcal/mol per atom)

### Rb2GaSb2
Space group Pnma (No. 62), 40 atoms in the conventional cell
Cell: a = 15.277 Å, b = 10.674 Å, c = 9.242 Å
Rb ×8 at 0.5168 0.9670 0.2227; neighbours 6 Sb at 3.76–4.06 Å, 2 Ga at 3.84–3.95 Å, 7 Rb at 4.01–5.34 Å
Rb ×8 at 0.2689 0.9662 0.3985; neighbours 6 Sb at 3.57–4.02 Å, 3 Ga at 3.69–3.87 Å, 7 Rb at 4.01–5.34 Å
Ga ×4 at 0.3198 0.7500 0.7239; neighbours 3 Sb at 2.58–2.64 Å, 6 Rb at 3.69–3.95 Å
Ga ×4 at 0.0936 0.7500 0.9023; neighbours 3 Sb at 2.57 Å, 4 Rb at 3.69–3.84 Å
Sb ×4 at 0.1965 0.7500 0.1218; neighbours 1 Ga at 2.57 Å, 1 Sb at 2.85 Å, 6 Rb at 3.62–3.87 Å
Sb ×4 at 0.3658 0.7500 0.9931; neighbours 1 Ga at 2.58 Å, 1 Sb at 2.85 Å, 6 Rb at 3.77–4.04 Å
Sb ×4 at 0.1539 0.7500 0.6430; neighbours 2 Ga at 2.57–2.64 Å, 6 Rb at 3.68–4.06 Å
Sb ×4 at 0.9332 0.7500 0.9876; neighbours 2 Ga at 2.57–2.61 Å, 6 Rb at 3.57–3.96 Å
Volume 188.4 Å³ per formula unit, formation energy -57 kcal/mol

### NaVH2I2O9
Space group P2_1 (No. 4), 30 atoms in the conventional cell
Cell: a = 8.998 Å, b = 5.153 Å, c = 9.150 Å, β = 111.27 °
Na ×2 at 0.0402 0.7435 0.3153; neighbours 7 O at 2.37–2.88 Å
V ×2 at 0.7280 0.7166 0.3831; neighbours 5 O at 1.62–2.03 Å
H ×2 at 0.1164 0.0389 0.0841; neighbours 1 O at 0.97 Å
H ×2 at 0.0298 0.2190 0.1624; neighbours 1 O at 0.98 Å
I ×2 at 0.3733 0.3979 0.3144; neighbours 3 O at 1.78–1.85 Å
I ×2 at 0.6752 0.3227 0.0613; neighbours 3 O at 1.79–1.86 Å
O ×2 at 0.2564 0.4553 0.4395; neighbours 1 I at 1.84 Å, 1 V at 2.00 Å, 1 Na at 2.38 Å
O ×2 at 0.5239 0.6417 0.4225; neighbours 1 I at 1.85 Å, 1 V at 2.03 Å
O ×2 at 0.2524 0.5964 0.1571; neighbours 1 I at 1.78 Å, 1 Na at 2.88 Å
O ×2 at 0.5737 0.5507 0.9109; neighbours 1 I at 1.79 Å
O ×2 at 0.8753 0.4476 0.1180; neighbours 1 I at 1.80 Å, 1 Na at 2.42 Å
O ×2 at 0.6115 0.4776 0.2130; neighbours 1 I at 1.86 Å, 1 V at 1.96 Å
O ×2 at 0.8831 0.5377 0.4687; neighbours 1 V at 1.62 Å, 2 Na at 2.39–2.56 Å
O ×2 at 0.7836 0.9329 0.2826; neighbours 1 V at 1.63 Å, 1 Na at 2.42 Å
O ×2 at 0.1157 0.0906 0.1862; neighbours 2 H at 0.97 Å, 1 Na at 2.37 Å
Volume 197.7 Å³ per formula unit, formation energy -408 kcal/mol

### KScW2O8
Space group P-3m1 (No. 164), 12 atoms in the conventional cell
Cell: a = 5.795 Å, c = 7.078 Å
K ×1 at 0.0000 0.0000 0.5000; neighbours 12 O at 2.81–3.35 Å
Sc ×1 at 0.0000 0.0000 0.0000; neighbours 6 O at 2.08 Å
W ×2 at 0.3333 0.6667 0.7412; neighbours 4 O at 1.74–1.79 Å
O ×6 at 0.1645 0.8355 0.8214; neighbours 1 W at 1.79 Å, 1 Sc at 2.08 Å, 1 K at 2.81 Å
O ×2 at 0.3333 0.6667 0.4957; neighbours 1 W at 1.74 Å, 3 K at 3.35 Å
Volume 205.9 Å³ per formula unit, formation energy -730 kcal/mol
Same arrangement of atoms: RbLuW2O8, KInW2O8, RbInW2O8, RbFeMo2O8

### AlSiP3
Space group Pnma (No. 62), 20 atoms in the conventional cell
Cell: a = 5.846 Å, b = 9.838 Å, c = 6.074 Å
Al ×4 at 0.5000 0.5000 0.5000; neighbours 6 P at 2.44–2.60 Å
Si ×4 at 0.4993 0.7500 0.0613; neighbours 4 P at 2.24–2.28 Å
P ×4 at 0.8881 0.7500 0.0862; neighbours 2 Si at 2.24–2.28 Å, 2 Al at 2.60 Å
P ×8 at 0.6111 0.0585 0.1083; neighbours 1 P at 2.18 Å, 1 Si at 2.24 Å, 2 Al at 2.44–2.53 Å
Volume 87.3 Å³ per formula unit, formation energy -47 kcal/mol

### Zn3H16As2O16
Space group C2/m (No. 12), 74 atoms in the conventional cell
Cell: a = 10.223 Å, b = 13.230 Å, c = 4.726 Å, β = 105.30 °
Zn ×2 at 0.5000 0.5000 0.5000; neighbours 6 O at 2.02–2.16 Å
Zn ×4 at 0.5000 0.8836 0.5000; neighbours 6 O at 2.08–2.11 Å
As ×4 at 0.6848 0.0000 0.1268; neighbours 4 O at 1.68–1.70 Å
H ×8 at 0.1215 0.9173 0.1410; neighbours 1 O at 0.99 Å
H ×8 at 0.1861 0.8694 0.4494; neighbours 1 O at 0.99 Å
H ×8 at 0.3748 0.7981 0.0134; neighbours 1 O at 0.98 Å
H ×8 at 0.4636 0.7152 0.2171; neighbours 1 O at 0.97 Å
O ×4 at 0.8508 0.0000 0.1210; neighbours 1 As at 1.70 Å, 1 Zn at 2.02 Å
O ×4 at 0.5934 0.0000 0.7751; neighbours 1 As at 1.68 Å, 2 Zn at 2.08 Å
O ×8 at 0.6588 0.1084 0.2908; neighbours 1 As at 1.68 Å, 1 Zn at 2.11 Å
O ×8 at 0.4020 0.6161 0.6925; neighbours 2 H at 0.99 Å, 1 Zn at 2.16 Å
O ×8 at 0.5991 0.2291 0.7867; neighbours 2 H at 0.97 Å, 1 Zn at 2.09 Å
Volume 308.3 Å³ per formula unit, formation energy -1140 kcal/mol

### Ba3Cl2O2
Space group P2_1/c (No. 14), 14 atoms in the conventional cell
Cell: a = 7.373 Å, b = 8.072 Å, c = 7.241 Å, β = 113.41 °
Ba ×2 at 0.0000 0.5000 0.5000; neighbours 2 O at 2.50 Å, 4 Cl at 3.15–3.22 Å
Ba ×4 at 0.4132 0.8877 0.7531; neighbours 3 O at 2.50–2.59 Å, 3 Cl at 3.18–3.60 Å
Cl ×4 at 0.2009 0.3345 0.9276; neighbours 5 Ba at 3.15–3.60 Å
O ×4 at 0.3335 0.6155 0.5580; neighbours 4 Ba at 2.50–2.59 Å
Volume 197.8 Å³ per formula unit, formation energy -466 kcal/mol

* * *

Crystal structures of RbMg6GaO8 (±10 kJ/mol)

a) Pmm2, 198.0 Å³ per formula unit, relative energy 0.0 kJ/mol
   Rb: 5 O at 2.60–2.75 Å
   Mg: 5 O at 1.95–2.18 Å
   Ga: 5 O at 1.83–2.09 Å
   O: 2 to 5 Mg at 1.95–2.18 Å, 0 to 2 Rb at 2.60–2.75 Å, 0 to 2 Ga at 1.83–2.09 Å
b) Amm2, 198.1 Å³ per formula unit, relative energy 77.6 kJ/mol
   Rb: 6 O at 2.54–2.83 Å
   Mg: 4 to 6 O at 1.94–2.38 Å
   Ga: 4 O at 1.83–1.85 Å
   O: 0 to 1 Ga at 1.83–1.85 Å, 3 to 4 Mg at 1.94–2.38 Å, 0 to 2 Rb at 2.54–2.83 Å

* * *

Crystal structures of RbMg6Ga (±1.2 kcal/mol)

A) Pm, 228.2 Å³ per formula unit, energy above the lowest 11.3 kcal/mol
   Rb: 1 Ga at 3.35 Å, 13 Mg at 3.76–4.39 Å, 4 Rb at 4.82–5.35 Å
   Mg: 0 to 2 Ga at 2.66–2.92 Å, 4 to 8 Mg at 2.96–3.37 Å, 0 to 4 Rb at 3.76–4.39 Å
   Ga: 7 Mg at 2.66–2.92 Å, 1 Rb at 3.35 Å

B) P2/m, 218.4 Å³ per formula unit, energy above the lowest 0.0 kcal/mol
   Rb: 13 Mg at 3.73–4.01 Å, 2 Ga at 4.23 Å, 3 Rb at 4.57–4.81 Å
   Mg: 0 to 2 Ga at 2.82–3.13 Å, 6 to 9 Mg at 2.89–3.52 Å, 1 to 4 Rb at 3.73–4.01 Å
   Ga: 8 Mg at 2.82–3.13 Å, 0 to 4 Rb at 4.23 Å

* * *

Relaxed crystal structure (±0.03 eV per atom)

### RbGa3S5
Space group P2_1/c (No. 14), 36 atoms in the conventional cell
Cell: a = 7.126 Å, b = 12.597 Å, c = 10.131 Å, β = 102.88 °
Rb ×4 at 0.8348 0.6088 0.5933; neighbours 10 S at 3.38–4.24 Å
Ga ×4 at 0.7997 0.9172 0.5995; neighbours 4 S at 2.22–2.36 Å
Ga ×4 at 0.5589 0.4003 0.2009; neighbours 4 S at 2.22–2.34 Å
Ga ×4 at 0.7121 0.3324 0.8785; neighbours 4 S at 2.25–2.32 Å
S ×4 at 0.7196 0.8305 0.4044; neighbours 2 Ga at 2.22 Å, 2 Rb at 3.38–3.51 Å
S ×4 at 0.8133 0.1014 0.5942; neighbours 3 Ga at 2.30–2.32 Å, 1 Rb at 3.57 Å
S ×4 at 0.3438 0.6592 0.5868; neighbours 2 Ga at 2.24–2.26 Å, 3 Rb at 3.54–3.91 Å
S ×4 at 0.5688 0.5845 0.2337; neighbours 3 Ga at 2.32–2.36 Å, 1 Rb at 3.73 Å
S ×4 at 0.0645 0.6400 0.2439; neighbours 2 Ga at 2.23–2.25 Å, 3 Rb at 3.54–4.24 Å
Volume 221.6 Å³ per formula unit, formation energy -9.59 eV per formula unit

* * *

Crystal structures of Rb2LiGaF6 (±1.5 kcal/mol)

a) Fm-3m, 132.9 Å³ per formula unit, energy above the lowest 2.2 kcal/mol; a = 8.101 Å
   Rb (0.250, 0.750, 0.250): 12 F at 2.87 Å
   Li (0.000, 0.000, 0.000): 6 F at 2.15 Å
   Ga (0.000, 0.000, 0.500): 6 F at 1.90 Å
   F (0.000, 0.500, 0.235): 1 Ga at 1.90 Å, 1 Li at 2.15 Å, 4 Rb at 2.87 Å
b) R-3m, 136.9 Å³ per formula unit, energy above the lowest 0.0 kcal/mol; a = 5.799 Å, c = 28.206 Å
   Rb (0.667, 0.333, 0.616): 12 F at 2.83–3.07 Å
   Rb (0.667, 0.333, 0.461): 12 F at 2.91–2.97 Å
   Li (0.000, 0.000, 0.597): 6 F at 2.00–2.17 Å
   Ga (0.000, 0.000, 0.500): 6 F at 1.88 Å
   Ga (0.333, 0.667, 0.667): 6 F at 1.90 Å
   F (0.177, 0.355, 0.629): 1 Ga at 1.90 Å, 1 Li at 2.00 Å, 4 Rb at 2.92–3.07 Å
   F (0.297, 0.148, 0.541): 1 Ga at 1.88 Å, 1 Li at 2.17 Å, 4 Rb at 2.83–2.92 Å

* * *

Isostructural Rb2MGaCl6, M = Na, K and Cs, Fm-3m (No. 225) (±0.7 kcal/mol per atom)

compound    a (Å)   volume per formula unit (Å³)  formation energy from the elements (kcal/mol)
Rb2NaGaCl6  10.063  254.7                         -443
Rb2KGaCl6   10.463  286.4                         -442
Rb2CsGaCl6  10.970  330.0                         -431

* * *

Crystal structures of RbMg14Ga (±10 kJ/mol)

A) Amm2, 389.3 Å³ per formula unit, relative energy 0.0 kJ/mol
   Rb: 14 Mg at 3.24–4.35 Å, 2 Ga at 3.29 Å
   Mg: 8 to 12 Mg at 3.06–3.47 Å, 0 to 1 Ga at 2.88–3.24 Å, 0 to 2 Rb at 3.24–4.35 Å
   Ga: 8 Mg at 2.88–3.24 Å, 2 Rb at 3.29 Å
B) P-6m2, 389.1 Å³ per formula unit, relative energy 17.7 kJ/mol
   Rb: 12 Mg at 3.26–3.45 Å
   Mg: 10 to 12 Mg at 3.08–3.41 Å, 0 to 2 Rb at 3.26–3.45 Å, 0 to 2 Ga at 3.08–3.26 Å
   Ga: 12 Mg at 3.08–3.26 Å

* * *

Crystal structures of Rb2GeF6 (±7 meV/atom)

1) P6_3mc, 142.5 Å³ per formula unit, relative energy 2 meV/atom; a = 5.875 Å, c = 9.535 Å
   Rb (0.000, 0.000, 0.095): 12 F at 2.93–3.17 Å
   Rb (0.667, 0.333, 0.374): 12 F at 2.91–2.98 Å
   Ge (0.667, 0.333, 0.757): 6 F at 1.79 Å
   F (0.524, 0.476, 0.647): 1 Ge at 1.79 Å, 4 Rb at 2.91–2.99 Å
   F (0.187, 0.813, 0.361): 1 Ge at 1.79 Å, 4 Rb at 2.93–3.17 Å

2) P-3m1, 136.6 Å³ per formula unit, relative energy 0 meV/atom; a = 5.778 Å, c = 4.727 Å
   Rb (0.333, 0.667, 0.696): 12 F at 2.93–3.07 Å
   Ge (0.000, 0.000, 0.000): 6 F at 1.79 Å
   F (0.852, 0.148, 0.787): 1 Ge at 1.79 Å, 4 Rb at 2.93–3.07 Å

3) Fm-3m, 150.0 Å³ per formula unit, relative energy 6 meV/atom; a = 8.435 Å
   Rb (0.750, 0.250, 0.750): 12 F at 3.00 Å
   Ge (0.500, 0.500, 0.000): 6 F at 1.79 Å
   F (0.000, 0.288, 0.500): 1 Ge at 1.79 Å, 4 Rb at 3.00 Å